Crystal structures (computed, ±0.05 eV per atom)

Re6Te7Se8
Space group Pbca (No. 61), 84 atoms in the conventional cell
Cell: a = 12.502 Å, b = 14.109 Å, c = 12.522 Å
Re ×8 at 0.5088 0.0514 0.8636; neighbours 4 Se at 2.51–2.53 Å, 4 Re at 2.63 Å, 1 Te at 2.72 Å
Re ×8 at 0.4377 0.1113 0.0491; neighbours 4 Se at 2.52 Å, 4 Re at 2.62 Å, 1 Te at 2.73 Å
Re ×8 at 0.1345 0.0490 0.4684; neighbours 4 Se at 2.51–2.53 Å, 4 Re at 2.62 Å, 1 Te at 2.74 Å
Te ×8 at 0.6721 0.8717 0.5816; neighbours 1 Re at 2.74 Å, 2 Te at 2.82–2.99 Å
Te ×8 at 0.5469 0.1370 0.6730; neighbours 1 Re at 2.72 Å, 2 Te at 2.80–2.96 Å
Te ×4 at 0.0000 0.0000 0.0000; neighbours 4 Te at 2.96–2.99 Å
Te ×8 at 0.6477 0.7210 0.8835; neighbours 1 Re at 2.73 Å, 2 Te at 2.80–2.82 Å
Se ×8 at 0.3196 0.3916 0.3862; neighbours 3 Re at 2.51 Å
Se ×8 at 0.4235 0.7971 0.0533; neighbours 3 Re at 2.52 Å
Se ×8 at 0.4399 0.8969 0.7908; neighbours 3 Re at 2.51–2.53 Å
Se ×8 at 0.6982 0.9883 0.8525; neighbours 3 Re at 2.53 Å
Volume 552.2 Å³ per formula unit, formation energy -7.10 eV per formula unit

Tl2Re3Se6
Space group C2/c (No. 15), 88 atoms in the conventional cell
Cell: a = 17.154 Å, b = 9.858 Å, c = 12.209 Å, β = 90.70 °
Tl ×8 at 0.8945 0.2460 0.5126; neighbours 7 Se at 3.06–3.44 Å
Tl ×4 at 0.0000 0.7815 0.7500; neighbours 8 Se at 3.18–3.41 Å
Tl ×4 at 0.0000 0.4052 0.7500; neighbours 6 Se at 3.11–3.64 Å
Re ×8 at 0.7945 0.3216 0.1279; neighbours 5 Se at 2.50–2.60 Å, 4 Re at 2.63–2.65 Å
Re ×8 at 0.7095 0.8942 0.5807; neighbours 5 Se at 2.51–2.61 Å, 4 Re at 2.62–2.65 Å
Re ×8 at 0.6599 0.6516 0.5253; neighbours 5 Se at 2.51–2.57 Å, 4 Re at 2.62–2.64 Å
Se ×8 at 0.6598 0.4160 0.8271; neighbours 3 Re at 2.51–2.53 Å, 1 Tl at 3.18 Å
Se ×8 at 0.7453 0.5521 0.0693; neighbours 3 Re at 2.52 Å, 2 Tl at 3.22–3.32 Å
Se ×8 at 0.8314 0.7754 0.2777; neighbours 3 Re at 2.50 Å, 2 Tl at 3.42 Å
Se ×8 at 0.5812 0.1365 0.9778; neighbours 3 Re at 2.54 Å, 3 Tl at 3.41–3.64 Å
Se ×8 at 0.8575 0.4140 0.3073; neighbours 2 Re at 2.60 Å, 3 Tl at 3.06–3.20 Å
Se ×8 at 0.5352 0.4736 0.0827; neighbours 1 Se at 2.40 Å, 1 Re at 2.57 Å, 3 Tl at 3.17–3.35 Å
Volume 258.0 Å³ per formula unit, formation energy -4.88 eV per formula unit

Re3Si
Space group P6_3/m (No. 176), 8 atoms in the conventional cell
Cell: a = 5.554 Å, c = 4.218 Å
Re ×6 at 0.3417 0.2358 0.7500; neighbours 4 Si at 2.42–3.14 Å, 10 Re at 2.70–3.32 Å
Si ×2 at 0.6667 0.3333 0.2500; neighbours 12 Re at 2.42–3.14 Å
Volume 56.4 Å³ per formula unit, formation energy 0.28 eV per formula unit

Re4Si7
Space group Cm (No. 8), 44 atoms in the conventional cell
Cell: a = 23.095 Å, b = 3.132 Å, c = 8.281 Å, β = 92.80 °
Re ×2 at 0.8505 0.0000 0.4114; neighbours 8 Si at 2.47–2.60 Å, 4 Re at 3.07–3.14 Å
Re ×2 at 0.7254 0.0000 0.5210; neighbours 10 Si at 2.51–2.87 Å, 4 Re at 3.05–3.13 Å
Re ×2 at 0.6017 0.0000 0.6337; neighbours 8 Si at 2.41–2.56 Å, 4 Re at 3.05–3.16 Å
Re ×2 at 0.9770 0.5000 0.7758; neighbours 9 Si at 2.48–3.03 Å, 4 Re at 3.13–3.18 Å
Re ×2 at 0.8475 0.5000 0.8909; neighbours 8 Si at 2.39–2.53 Å, 4 Re at 2.98–3.18 Å
Re ×2 at 0.7312 0.5000 0.0303; neighbours 8 Si at 2.47–2.60 Å, 4 Re at 2.98–3.19 Å
Re ×2 at 0.6017 0.5000 0.1500; neighbours 8 Si at 2.48–2.55 Å, 4 Re at 3.13–3.19 Å
Re ×2 at 0.9763 0.0000 0.2831; neighbours 8 Si at 2.47–2.59 Å, 4 Re at 3.13–3.15 Å
Si ×2 at 0.8175 0.0000 0.1111; neighbours 5 Re at 2.53–2.60 Å, 2 Si at 2.59 Å
Si ×2 at 0.6838 0.0000 0.2130; neighbours 5 Re at 2.47–2.68 Å, 4 Si at 2.64 Å
Si ×2 at 0.5579 0.0000 0.3441; neighbours 5 Re at 2.48–2.56 Å, 2 Si at 2.63 Å
Si ×2 at 0.9319 0.5000 0.4754; neighbours 5 Re at 2.48–2.65 Å, 4 Si at 2.64 Å
Si ×2 at 0.8093 0.5000 0.6064; neighbours 5 Re at 2.47–2.56 Å, 5 Si at 2.53–2.62 Å
Si ×2 at 0.6735 0.5000 0.7651; neighbours 5 Re at 2.49–2.87 Å, 2 Si at 2.65 Å
Si ×2 at 0.5048 0.5000 0.9986; neighbours 4 Re at 2.48–2.51 Å, 4 Si at 2.56–2.64 Å
Si ×2 at 0.8949 0.0000 0.7061; neighbours 5 Re at 2.48–2.60 Å, 4 Si at 2.62–2.64 Å
Si ×2 at 0.7649 0.0000 0.8172; neighbours 5 Re at 2.51–2.57 Å, 4 Si at 2.59–2.65 Å
Si ×2 at 0.7697 0.5000 0.3157; neighbours 5 Re at 2.48–2.56 Å, 5 Si at 2.53–2.64 Å
Si ×2 at 0.6443 0.5000 0.4396; neighbours 5 Re at 2.48–2.55 Å, 4 Si at 2.63 Å
Si ×2 at 0.5191 0.5000 0.5778; neighbours 5 Re at 2.49–2.59 Å, 2 Si at 2.66 Å
Si ×2 at 0.9224 0.5000 0.1009; neighbours 4 Re at 2.39–3.03 Å, 2 Si at 2.64 Å
Si ×2 at 0.5864 0.0000 0.9194; neighbours 4 Re at 2.41–2.74 Å, 2 Si at 2.56 Å
Volume 149.5 Å³ per formula unit, formation energy -3.99 eV per formula unit

Re5Si3
Space group I4/mcm (No. 140), 32 atoms in the conventional cell
Cell: a = 9.362 Å, c = 4.926 Å
Re ×16 at 0.7227 0.5727 0.5000; neighbours 6 Si at 2.45–2.81 Å, 9 Re at 2.71–3.16 Å
Re ×4 at 0.0000 0.5000 0.2500; neighbours 10 Re at 2.46–2.95 Å, 4 Si at 2.58 Å
Si ×8 at 0.1710 0.6710 0.5000; neighbours 10 Re at 2.45–2.81 Å
Si ×4 at 0.0000 0.0000 0.7500; neighbours 2 Si at 2.46 Å, 8 Re at 2.52 Å
Volume 107.9 Å³ per formula unit, formation energy -0.38 eV per formula unit

Sm2Re3Si5
Space group P4/mnc (No. 128), 40 atoms in the conventional cell
Cell: a = 10.951 Å, c = 5.555 Å
Sm ×8 at 0.0773 0.2371 0.5000; neighbours 9 Si at 2.84–3.22 Å, 7 Re at 3.14–3.67 Å, 4 Sm at 3.86–4.00 Å
Re ×8 at 0.3773 0.3532 0.5000; neighbours 6 Si at 2.46–2.53 Å, 2 Re at 2.96 Å, 5 Sm at 3.14–3.67 Å
Re ×4 at 0.0000 0.5000 0.2500; neighbours 6 Si at 2.48–2.66 Å, 2 Re at 2.78 Å, 4 Sm at 3.31 Å
Si ×8 at 0.1721 0.6721 0.2500; neighbours 3 Re at 2.48–2.66 Å, 2 Si at 2.59 Å, 4 Sm at 3.16–3.22 Å
Si ×4 at 0.0000 0.0000 0.2555; neighbours 4 Re at 2.53 Å, 4 Sm at 3.05 Å
Si ×8 at 0.1855 0.4729 0.5000; neighbours 4 Re at 2.46–2.48 Å, 2 Si at 2.59 Å, 3 Sm at 2.84–2.96 Å
Volume 166.5 Å³ per formula unit, formation energy -5.83 eV per formula unit

TaReSi
Space group P-62m (No. 189), 9 atoms in the conventional cell
Cell: a = 6.822 Å, c = 3.270 Å
Ta ×3 at 0.0000 0.4009 0.0000; neighbours 5 Si at 2.65–2.73 Å, 6 Re at 2.83–2.91 Å, 6 Ta at 3.27–3.61 Å
Re ×3 at 0.0000 0.7402 0.5000; neighbours 4 Si at 2.41–2.56 Å, 6 Ta at 2.83–2.91 Å, 4 Re at 3.07–3.27 Å
Si ×2 at 0.3333 0.6667 0.5000; neighbours 3 Re at 2.56 Å, 6 Ta at 2.65 Å
Si ×1 at 0.0000 0.0000 0.0000; neighbours 6 Re at 2.41 Å, 3 Ta at 2.73 Å
Volume 43.9 Å³ per formula unit, formation energy -1.51 eV per formula unit

TaReSi
Space group Cm (No. 8), 36 atoms in the conventional cell
Cell: a = 13.244 Å, b = 6.967 Å, c = 6.659 Å, β = 119.94 °
Ta ×2 at 0.0580 0.5000 0.5211; neighbours 5 Si at 2.62–2.81 Å, 6 Re at 2.80–2.91 Å, 6 Ta at 3.37–3.69 Å
Ta ×2 at 0.9479 0.5000 0.8995; neighbours 5 Si at 2.65–2.95 Å, 6 Re at 2.77–2.81 Å, 6 Ta at 3.48–3.64 Å
Ta ×2 at 0.9619 0.0000 0.9294; neighbours 6 Si at 2.60–3.50 Å, 6 Re at 2.92–3.15 Å, 6 Ta at 3.34–3.49 Å
Ta ×2 at 0.0356 0.0000 0.4962; neighbours 5 Si at 2.62–2.69 Å, 6 Re at 2.88–3.15 Å, 6 Ta at 3.34–3.51 Å
Ta ×2 at 0.7530 0.0000 0.0933; neighbours 5 Si at 2.67–2.78 Å, 6 Re at 2.84–3.08 Å, 6 Ta at 3.34–3.57 Å
Ta ×2 at 0.2442 0.0000 0.0893; neighbours 5 Si at 2.61–2.68 Å, 6 Re at 2.78–3.06 Å, 6 Ta at 3.34–3.69 Å
Re ×4 at 0.7502 0.7317 0.7557; neighbours 4 Si at 2.44–2.55 Å, 6 Ta at 2.78–3.07 Å, 4 Re at 2.91–3.74 Å
Re ×4 at 0.8774 0.2797 0.5037; neighbours 4 Si at 2.44–2.52 Å, 6 Ta at 2.78–3.15 Å, 3 Re at 2.91–3.07 Å
Re ×4 at 0.1238 0.7146 0.2503; neighbours 4 Si at 2.41–2.53 Å, 6 Ta at 2.77–3.15 Å, 3 Re at 2.94–2.99 Å
Si ×2 at 0.7722 0.0000 0.5288; neighbours 6 Re at 2.43–2.51 Å, 3 Ta at 2.60–2.81 Å
Si ×2 at 0.2238 0.0000 0.4591; neighbours 6 Re at 2.41–2.44 Å, 4 Ta at 2.61–3.50 Å
Si ×4 at 0.0825 0.2518 0.8383; neighbours 3 Re at 2.52–2.54 Å, 6 Ta at 2.62–2.69 Å
Si ×4 at 0.9179 0.7415 0.1725; neighbours 3 Re at 2.52–2.55 Å, 6 Ta at 2.64–2.71 Å
Volume 44.4 Å³ per formula unit, formation energy -1.55 eV per formula unit